Relaxed crystal structure (calculated, from a machine-learned potential, ±3 kJ/mol per atom)

Li2V3WO8
Space group R-3m (No. 166), 42 atoms in the conventional cell
Cell: a = 5.913 Å, c = 14.423 Å
Li ×6 at 0.3333 0.6667 0.7957
V ×9 at 0.6667 0.8333 0.3333
W ×3 at 0.3333 0.6667 0.1667
O ×6 at 0.3333 0.6667 0.9303
O ×18 at 0.1808 0.3617 0.0835
Volume 145.6 Å³ per formula unit, formation energy −3247 kJ/mol


Relaxed crystal structures (±1.2 kcal/mol per atom)

Ca5As3
Space group P6_3/mcm (No. 193), 16 atoms in the conventional cell
Cell: a = 8.469 Å, c = 6.744 Å
Ca ×4 at 0.3333 0.6667 0.0000
Ca ×6 at 0.7458 0.0000 0.2500
As ×6 at 0.3900 0.0000 0.2500
Volume 209.4 Å³ per formula unit, formation energy -226 kcal/mol

H4PN4I
Space group P1 (No. 1), 40 atoms in the conventional cell
Cell: a = 3.595 Å, b = 15.456 Å, c = 15.568 Å, α = 88.16 °, β = 89.01 °, γ = 89.80 °
P ×1 at 0.8976 0.6772 0.7714
P ×1 at 0.8956 0.3232 0.2330
P ×1 at 0.8231 0.7904 0.3147
P ×1 at 0.8688 0.2066 0.6896
H ×1 at 0.3881 0.0128 0.3831
H ×1 at 0.3807 0.9892 0.6095
H ×1 at 0.3510 0.4786 0.8413
H ×1 at 0.9242 0.8816 0.5085
H ×1 at 0.8719 0.3786 0.0217
H ×1 at 0.3450 0.5269 0.1524
H ×1 at 0.9149 0.1236 0.4828
H ×1 at 0.8975 0.6164 0.9838
H ×1 at 0.8045 0.5826 0.0117
H ×1 at 0.8566 0.0916 0.5171
H ×1 at 0.8959 0.4150 0.9896
H ×1 at 0.8310 0.9171 0.4836
H ×1 at 0.3714 0.4830 0.1349
H ×1 at 0.3941 0.5097 0.8752
H ×1 at 0.3858 0.9787 0.3504
H ×1 at 0.3872 0.0201 0.6451
I ×1 at 0.8562 0.2801 0.8198
I ×1 at 0.8321 0.7159 0.1848
I ×1 at 0.8981 0.8247 0.7280
I ×1 at 0.8949 0.1741 0.2691
N ×1 at 0.0751 0.4737 0.6546
N ×1 at 0.2940 0.5655 0.3654
N ×1 at 0.3704 0.7255 0.5269
N ×1 at 0.5215 0.3293 0.4994
N ×1 at 0.4814 0.8424 0.9527
N ×1 at 0.3785 0.2830 0.4594
N ×1 at 0.5084 0.6645 0.5458
N ×1 at 0.5115 0.1482 0.0486
N ×1 at 0.4269 0.5014 0.3672
N ×1 at 0.0587 0.9518 0.1010
N ×1 at 0.0421 0.4843 0.5851
N ×1 at 0.1471 0.0449 0.8938
N ×1 at 0.2894 0.0254 0.8345
N ×1 at 0.1874 0.9707 0.1611
N ×1 at 0.3527 0.7795 0.9689
N ×1 at 0.3896 0.2123 0.0343
Volume 216.1 Å³ per formula unit, formation energy 43 kcal/mol

Ca3Y2Ge3O12
Space group Ia-3d (No. 230), 160 atoms in the conventional cell
Cell: a = 12.767 Å
Ca ×24 at 0.6250 0.5000 0.7500
Y ×16 at 0.7500 0.7500 0.7500
Ge ×24 at 0.0000 0.2500 0.8750
O ×96 at 0.1609 0.5362 0.5565
Volume 260.1 Å³ per formula unit, formation energy -1410 kcal/mol

Cs2UC2N4S2O8
Space group Pnma (No. 62), 76 atoms in the conventional cell
Cell: a = 13.400 Å, b = 10.605 Å, c = 10.126 Å
Cs ×4 at 0.0343 0.7500 0.5194
Cs ×4 at 0.1845 0.7500 0.0458
U ×4 at 0.3817 0.7500 0.6141
C ×8 at 0.4047 0.5834 0.3166
S ×8 at 0.3850 0.5352 0.1663
N ×8 at 0.4182 0.6195 0.4250
N ×8 at 0.3504 0.5206 0.7797
O ×4 at 0.5099 0.7500 0.6615
O ×4 at 0.2530 0.7500 0.5744
O ×8 at 0.3726 0.5164 0.6585
O ×8 at 0.3434 0.6313 0.8278
O ×8 at 0.3367 0.4266 0.8453
Volume 359.7 Å³ per formula unit, formation energy -459 kcal/mol

Sb3As2S14I3F24
Space group P-1 (No. 2), 46 atoms in the conventional cell
Cell: a = 7.785 Å, b = 9.214 Å, c = 13.197 Å, α = 70.99 °, β = 83.48 °, γ = 86.66 °
Sb ×2 at 0.4503 0.2412 0.6651
Sb ×1 at 0.0000 0.0000 0.0000
As ×2 at 0.5106 0.2380 0.0116
S ×2 at 0.8808 0.9346 0.7062
S ×2 at 0.7216 0.6077 0.7212
S ×2 at 0.9654 0.3963 0.1303
S ×2 at 0.1813 0.1864 0.3868
S ×2 at 0.8937 0.4417 0.7067
S ×2 at 0.8818 0.1561 0.2381
S ×2 at 0.8862 0.5367 0.2063
I ×2 at 0.2910 0.7944 0.6188
I ×1 at 0.0000 0.5000 0.5000
F ×2 at 0.4292 0.2203 0.5288
F ×2 at 0.4177 0.4539 0.6087
F ×2 at 0.2097 0.2195 0.6980
F ×2 at 0.4838 0.0281 0.7228
F ×2 at 0.6898 0.3362 0.9389
F ×2 at 0.3106 0.7413 0.3755
F ×2 at 0.5240 0.7373 0.2006
F ×2 at 0.6282 0.6059 0.0252
F ×2 at 0.9339 0.1095 0.8632
F ×2 at 0.5513 0.2698 0.1287
F ×2 at 0.2279 0.9832 0.9392
F ×2 at 0.0562 0.1823 0.0231
Volume 888.9 Å³ per formula unit, formation energy -1579 kcal/mol

TiCu3
Space group Pmmn (No. 59), 8 atoms in the conventional cell, origin choice 2
Cell: a = 4.300 Å, b = 5.402 Å, c = 4.413 Å
Ti ×2 at 0.2500 0.7500 0.6597
Cu ×4 at 0.7500 0.9957 0.8340
Cu ×2 at 0.2500 0.2500 0.6813
Volume 51.3 Å³ per formula unit, formation energy -5 kcal/mol

TmRu3
Space group Pm-3m (No. 221), 4 atoms in the conventional cell
Cell: a = 3.981 Å
Tm ×1 at 0.0000 0.0000 0.0000
Ru ×3 at 0.0000 0.5000 0.5000
Volume 63.1 Å³ per formula unit, formation energy 14 kcal/mol

SrIrIn2
Space group Cmcm (No. 63), 16 atoms in the conventional cell
Cell: a = 4.349 Å, b = 10.964 Å, c = 7.871 Å
Sr ×4 at 0.5000 0.0614 0.7500
In ×8 at 0.5000 0.3454 0.9466
Ir ×4 at 0.0000 0.2824 0.7500
Volume 93.8 Å³ per formula unit, formation energy -41 kcal/mol